Relaxed crystal structure (computed, ±0.03 eV per atom)

### MgCu2Sb4O12
Space group Pm (No. 6), 19 atoms in the conventional cell
Cell: a = 4.789 Å, b = 8.961 Å, c = 5.007 Å, β = 90.44 °
Mg ×1 at 0.4799 0.5000 0.0237; neighbours 6 O at 1.91–2.23 Å
Cu ×1 at 0.9594 0.5000 0.7409; neighbours 4 O at 1.84–2.31 Å
Cu ×1 at 0.4878 0.0000 0.5416; neighbours 6 O at 2.15–2.28 Å
Sb ×2 at 0.5059 0.3140 0.5031; neighbours 6 O at 1.92–2.07 Å
Sb ×2 at 0.0062 0.8291 0.0173; neighbours 6 O at 1.99–2.04 Å
O ×2 at 0.2512 0.1849 0.6936; neighbours 2 Sb at 1.94–2.01 Å, 1 Cu at 2.15 Å
O ×2 at 0.7520 0.1760 0.3314; neighbours 2 Sb at 1.92–2.00 Å, 1 Cu at 2.28 Å
O ×2 at 0.7424 0.6781 0.8420; neighbours 1 Cu at 1.97 Å, 2 Sb at 2.03 Å, 1 Mg at 2.23 Å
O ×2 at 0.2507 0.6718 0.1883; neighbours 2 Sb at 1.99–2.02 Å, 1 Mg at 2.07 Å
O ×1 at 0.7026 0.5000 0.3490; neighbours 1 Mg at 1.94 Å, 2 Sb at 2.07 Å, 1 Cu at 2.31 Å
O ×1 at 0.8028 0.0000 0.8532; neighbours 2 Sb at 1.99 Å, 1 Cu at 2.16 Å
O ×1 at 0.2155 0.0000 0.1737; neighbours 2 Sb at 1.99 Å, 1 Cu at 2.25 Å
O ×1 at 0.3353 0.5000 0.6664; neighbours 1 Cu at 1.84 Å, 1 Mg at 1.91 Å, 2 Sb at 2.03 Å
Volume 214.9 Å³ per formula unit, formation energy -28.38 eV per formula unit